## Li8MnFe7B8O24 polymorphs (computed, from a machine-learned potential, ±30 kJ/mol)

1) P1, 468.2 Å³ per formula unit, relative energy 24.1 kJ/mol; a = 5.158 Å, b = 5.827 Å, c = 15.793 Å, α = 80.7 °, β = 89.1 °, γ = 89.1 °
   Li: 4 O at 1.89–2.02 Å
   Mn: 5 O at 2.05–2.32 Å
   Fe: 5 O at 1.96–2.34 Å
   B: 3 O at 1.36–1.39 Å
   O: 1 B at 1.36–1.39 Å, 1 to 2 Li at 1.89–2.02 Å, 0 to 2 Fe at 1.96–2.34 Å, 0 to 1 Mn at 2.05–2.32 Å

2) P1, 461.3 Å³ per formula unit, relative energy 0.0 kJ/mol; a = 5.142 Å, b = 8.922 Å, c = 10.058 Å, α = 88.9 °, β = 89.4 °, γ = 90.0 °
   Li: 4 O at 1.87–2.04 Å
   Mn: 5 O at 2.05–2.24 Å
   Fe: 5 O at 1.96–2.24 Å
   B: 3 O at 1.37–1.39 Å
   O: 1 B at 1.37–1.39 Å, 1 to 2 Li at 1.87–2.04 Å, 0 to 1 Mn at 2.05–2.24 Å, 0 to 2 Fe at 1.96–2.24 Å

## Li8MnFe7P8O32 polymorphs (±7 meV/atom)

A) Pm, 572.4 Å³ per formula unit, energy above the lowest 0 meV/atom; a = 4.665 Å, b = 11.957 Å, c = 10.263 Å, β = 90.0 °
   Li: 6 O at 2.06–2.17 Å
   Mn: 6 O at 2.11–2.25 Å
   Fe: 6 O at 2.05–2.24 Å
   P: 4 O at 1.52–1.55 Å
   O: 1 P at 1.52–1.55 Å, 1 to 2 Li at 2.06–2.17 Å, 0 to 2 Fe at 2.05–2.24 Å, 0 to 1 Mn at 2.11–2.25 Å
B) Cm, 572.5 Å³ per formula unit, energy above the lowest 0 meV/atom; a = 9.330 Å, b = 11.957 Å, c = 10.264 Å, β = 90.0 °
   Li: 6 O at 2.06–2.17 Å
   Mn: 6 O at 2.11–2.25 Å
   Fe: 6 O at 2.05–2.25 Å
   P: 4 O at 1.52–1.55 Å
   O: 1 P at 1.52–1.55 Å, 0 to 2 Fe at 2.05–2.25 Å, 1 to 2 Li at 2.06–2.17 Å, 0 to 1 Mn at 2.11–2.25 Å

## Li8MnO5F polymorphs

a) P2_1, 140.9 Å³ per formula unit, energy above the lowest 49 meV/atom; a = 5.375 Å, b = 10.762 Å, c = 5.559 Å, β = 118.8 °
   Li: 3 to 4 O at 1.83–2.16 Å, 0 to 1 F at 1.99–2.15 Å
   Mn: 4 O at 1.83–2.08 Å
   O: 0 to 1 Mn at 1.83–2.08 Å, 4 to 7 Li at 1.83–2.16 Å
   F: 6 Li at 1.99–2.15 Å

b) P1, 126.3 Å³ per formula unit, energy above the lowest 0 meV/atom; a = 5.247 Å, b = 5.258 Å, c = 5.737 Å, α = 90.7 °, β = 115.7 °, γ = 114.4 °
   Li: 3 to 4 O at 1.85–2.42 Å, 0 to 1 F at 1.86–2.34 Å
   Mn: 5 O at 1.93–2.18 Å
   O: 5 to 6 Li at 1.85–2.42 Å, 1 Mn at 1.93–2.18 Å
   F: 6 Li at 1.86–2.34 Å

## Li8MnO6 polymorphs (±2 kcal/mol)

A) P6_3cm, 138.2 Å³ per formula unit, relative energy 19.9 kcal/mol; a = 5.439 Å, c = 10.790 Å
   Li (0.692, 0.692, 0.266): 4 O at 1.96–1.97 Å
   Li (0.614, 0.614, 0.632): 4 O at 1.93–2.14 Å
   Li (0.667, 0.333, 0.902): 4 O at 1.95–1.99 Å
   Mn (0.000, 0.000, 0.492): 4 O at 1.74–1.92 Å
   O (0.692, 0.692, 0.449): 1 Mn at 1.74 Å, 4 Li at 1.95–2.02 Å
   O (0.667, 0.333, 0.718): 7 Li at 1.93–1.99 Å
   O (0.000, 0.000, 0.671): 1 Mn at 1.92 Å, 6 Li at 1.96–2.14 Å
B) R-3, 117.6 Å³ per formula unit, relative energy 0.0 kcal/mol; a = 5.286 Å, c = 14.586 Å
   Li (0.354, 0.372, 0.883): 4 O at 1.86–2.03 Å
   Li (0.667, 0.333, 0.993): 6 O at 2.08–2.26 Å
   Mn (0.000, 0.000, 0.000): 6 O at 1.95 Å
   O (0.345, 0.372, 0.744): 6 Li at 1.86–2.26 Å, 1 Mn at 1.95 Å